# Crystal structure (calculated, machine-learned potential, ±0.03 eV per atom)

### K3CrCPO7
Space group P2_1/m (No. 11), 26 atoms in the conventional cell
Cell: a = 5.596 Å, b = 6.636 Å, c = 9.744 Å, β = 91.39 °
K ×2 at 0.2590 0.2500 0.9240; neighbours 10 O at 2.64–3.55 Å
K ×4 at 0.7445 0.0115 0.7263; neighbours 8 O at 2.57–3.55 Å
Cr ×2 at 0.2554 0.7500 0.6449; neighbours 6 O at 2.02–2.52 Å
P ×2 at 0.2083 0.2500 0.5788; neighbours 4 O at 1.52–1.55 Å
C ×2 at 0.2315 0.7500 0.9219; neighbours 3 O at 1.28–1.30 Å
O ×2 at 0.7424 0.2500 0.9473; neighbours 1 C at 1.28 Å, 6 K at 2.67–3.55 Å
O ×2 at 0.4182 0.7500 0.8444; neighbours 1 C at 1.30 Å, 1 Cr at 2.13 Å, 5 K at 2.79–3.53 Å
O ×2 at 0.0239 0.7500 0.8637; neighbours 1 C at 1.28 Å, 1 Cr at 2.52 Å, 3 K at 2.64–2.67 Å
O ×4 at 0.2507 0.0630 0.6715; neighbours 1 P at 1.55 Å, 1 Cr at 2.09 Å, 3 K at 2.76–2.92 Å
O ×2 at 0.9426 0.2500 0.5313; neighbours 1 P at 1.55 Å, 1 Cr at 2.02 Å, 4 K at 2.73–3.55 Å
O ×2 at 0.6253 0.7500 0.5420; neighbours 1 P at 1.52 Å, 1 Cr at 2.32 Å, 2 K at 2.57 Å
Volume 180.9 Å³ per formula unit, formation energy -29.06 eV per formula unit